Crystal structure (calculated, from a machine-learned potential, ±0.05 eV/atom)

LaOs2B2
Space group Fddd (No. 70), 40 atoms in the conventional cell, origin choice 2
Cell: a = 6.527 Å, b = 9.173 Å, c = 10.164 Å
La ×8 at 0.3750 0.8750 0.3750; neighbours 6 B at 2.91–3.08 Å, 10 Os at 3.05–3.71 Å, 4 La at 3.79 Å
B ×16 at 0.8750 0.6920 0.3750; neighbours 4 Os at 2.10–2.17 Å, 3 La at 2.91–3.08 Å
Os ×16 at 0.3750 0.8750 0.0102; neighbours 4 B at 2.10–2.17 Å, 3 Os at 2.75–2.82 Å, 5 La at 3.05–3.71 Å
Volume 76.1 Å³ per formula unit, formation energy -0.364 eV/atom